## Cu2O3 polymorphs (calculated, ±0.8 kcal/mol)

1) P2_1/c, 62.7 Å³ per formula unit, energy above the lowest 10.3 kcal/mol
   Cu: 4 to 5 O at 1.80–2.36 Å
   O: 3 Cu at 1.80–2.36 Å

2) C222_1, 53.3 Å³ per formula unit, energy above the lowest 17.5 kcal/mol
   Cu: 4 to 5 O at 1.78–2.42 Å
   O: 2 to 4 Cu at 1.78–2.42 Å

3) Fdd2, 49.0 Å³ per formula unit, energy above the lowest 0.0 kcal/mol
   Cu: 4 O at 1.80–1.88 Å
   O: 2 to 3 Cu at 1.80–1.88 Å

4) Ia-3, 48.9 Å³ per formula unit, energy above the lowest 5.7 kcal/mol
   Cu: 6 O at 1.86–2.22 Å
   O: 4 Cu at 1.86–2.22 Å

5) P-1, 51.7 Å³ per formula unit, energy above the lowest 5.8 kcal/mol
   Cu: 5 to 6 O at 1.82–2.42 Å
   O: 0 to 1 O at 1.38 Å, 2 to 4 Cu at 1.82–2.42 Å

---

## Cu2P2O7 polymorphs (±7 meV/atom)

A) C2/c, 121.0 Å³ per formula unit, relative energy 0 meV/atom; a = 6.948 Å, b = 8.087 Å, c = 9.174 Å, β = 110.1 °
   Cu (0.975, 0.314, 0.509): 5 O at 1.91–2.26 Å
   P (0.694, 0.512, 0.207): 4 O at 1.49–1.59 Å
   O (0.664, 0.352, 0.121): 1 P at 1.49 Å, 1 Cu at 1.91 Å
   O (0.726, 0.657, 0.113): 1 P at 1.51 Å, 2 Cu at 1.93–2.26 Å
   O (0.000, 0.938, 0.750): 2 P at 1.59 Å
   O (0.873, 0.499, 0.863): 1 P at 1.54 Å, 2 Cu at 1.98 Å
B) C2/m, 118.6 Å³ per formula unit, relative energy 3 meV/atom; a = 6.827 Å, b = 8.095 Å, c = 4.546 Å, β = 109.2 °
   Cu (0.000, 0.688, 0.500): 4 O at 1.92–1.98 Å
   P (0.298, 0.500, 0.092): 4 O at 1.51–1.57 Å
   O (0.120, 0.500, 0.779): 1 P at 1.54 Å, 2 Cu at 1.98 Å
   O (0.706, 0.345, 0.726): 1 P at 1.51 Å, 1 Cu at 1.92 Å
   O (0.000, 0.000, 0.000): 2 P at 1.57 Å

---

## Cu2S3O12 polymorphs (±3 kcal/mol)

A) R-3, 199.6 Å³ per formula unit, energy above the lowest 0.0 kcal/mol
   Cu: 6 O at 1.93–1.98 Å
   S: 4 O at 1.46–1.48 Å
   O: 1 S at 1.46–1.48 Å, 1 Cu at 1.93–1.98 Å
B) C2/c, 206.7 Å³ per formula unit, energy above the lowest 8.6 kcal/mol
   Cu: 5 O at 1.84–2.22 Å
   S: 4 O at 1.41–1.51 Å
   O: 1 S at 1.41–1.51 Å, 0 to 1 Cu at 1.84–2.22 Å
C) P2_1/c, 189.3 Å³ per formula unit, energy above the lowest 1.9 kcal/mol
   Cu: 6 O at 1.93–2.03 Å
   S: 4 O at 1.46–1.48 Å
   O: 1 S at 1.46–1.48 Å, 1 Cu at 1.93–2.03 Å
D) P1, 211.2 Å³ per formula unit, energy above the lowest 6.7 kcal/mol
   Cu: 4 to 6 O at 1.84–2.46 Å
   S: 4 O at 1.42–1.54 Å
   O: 1 S at 1.42–1.54 Å, 0 to 1 Cu at 1.84–2.46 Å

---

## Cu2SeO4 polymorphs (±7 meV/atom)

a) P2_13, 87.7 Å³ per formula unit, energy above the lowest 6 meV/atom; a = 8.887 Å
   Cu (0.879, 0.372, 0.366): 5 O at 1.92–2.28 Å
   Cu (0.886, 0.886, 0.886): 5 O at 1.91–2.08 Å
   Se (0.288, 0.788, 0.712): 3 O at 1.70 Å
   Se (0.540, 0.960, 0.040): 3 O at 1.70 Å
   O (0.511, 0.489, 0.989): 4 Cu at 1.92 Å
   O (0.687, 0.468, 0.728): 1 Se at 1.70 Å, 2 Cu at 1.97–2.28 Å
   O (0.238, 0.262, 0.738): 4 Cu at 1.91–1.96 Å
   O (0.483, 0.469, 0.270): 1 Se at 1.70 Å, 2 Cu at 2.01–2.08 Å
b) P2_1/c, 86.5 Å³ per formula unit, energy above the lowest 0 meV/atom; a = 6.952 Å, b = 5.916 Å, c = 10.697 Å, β = 128.1 °
   Cu (0.493, 0.295, 0.240): 6 O at 1.95–2.47 Å
   Cu (0.000, 0.500, 0.500): 4 O at 1.93–1.95 Å
   Cu (0.500, 0.000, 0.000): 4 O at 1.92–1.95 Å
   Se (0.833, 0.076, 0.599): 3 O at 1.69–1.72 Å
   O (0.047, 0.288, 0.100): 1 Se at 1.69 Å, 2 Cu at 1.93–2.47 Å
   O (0.587, 0.064, 0.400): 1 Se at 1.72 Å, 2 Cu at 1.96–2.01 Å
   O (0.346, 0.468, 0.599): 4 Cu at 1.92–1.96 Å
   O (0.740, 0.216, 0.160): 1 Se at 1.70 Å, 2 Cu at 1.95–2.40 Å

---

## Cu2SnS3 polymorphs (±0.9 kcal/mol)

1) Cc, 119.0 Å³ per formula unit, relative energy 0.0 kcal/mol
   Cu: 4 S at 2.29–2.36 Å
   Cu: 4 S at 2.29–2.35 Å
   Sn: 4 S at 2.37–2.48 Å
   S: 2 Cu at 2.35 Å, 2 Sn at 2.48 Å
   S: 3 Cu at 2.29 Å, 1 Sn at 2.37 Å
   S: 3 Cu at 2.29 Å, 1 Sn at 2.37 Å
2) Imm2, 119.1 Å³ per formula unit, relative energy 0.2 kcal/mol
   Cu: 4 S at 2.29–2.36 Å
   Sn: 4 S at 2.37–2.48 Å
   S: 3 Cu at 2.29 Å, 1 Sn at 2.37 Å
   S: 2 Cu at 2.36 Å, 2 Sn at 2.48 Å
3) Fdd2, 119.1 Å³ per formula unit, relative energy 0.3 kcal/mol
   Cu: 4 S at 2.29–2.37 Å
   Cu: 4 S at 2.29–2.35 Å
   Cu: 4 S at 2.29 Å
   Sn: 4 S at 2.37–2.48 Å
   S: 2 Cu at 2.35–2.37 Å, 2 Sn at 2.48 Å
   S: 3 Cu at 2.29 Å, 1 Sn at 2.37 Å
   S: 3 Cu at 2.29 Å, 1 Sn at 2.37 Å

---

## Cu2SnSe3 polymorphs (±4 kJ/mol)

1) Imm2, 137.3 Å³ per formula unit, energy above the lowest 0.3 kJ/mol; a = 4.052 Å, b = 12.017 Å, c = 5.642 Å
   Cu: 4 Se at 2.40–2.45 Å
   Sn: 4 Se at 2.51–2.62 Å
   Se: 2 to 3 Cu at 2.40–2.45 Å, 1 to 2 Sn at 2.51–2.62 Å

2) Cc, 137.3 Å³ per formula unit, energy above the lowest 0.0 kJ/mol; a = 6.939 Å, b = 12.034 Å, c = 13.349 Å, β = 99.7 °
   Cu: 4 Se at 2.39–2.46 Å
   Sn: 4 Se at 2.51–2.62 Å
   Se: 2 to 3 Cu at 2.39–2.46 Å, 1 to 2 Sn at 2.51–2.62 Å

3) Fdd2, 137.3 Å³ per formula unit, energy above the lowest 1.0 kJ/mol; a = 8.032 Å, b = 24.103 Å, c = 11.348 Å
   Cu: 4 Se at 2.39–2.48 Å
   Sn: 4 Se at 2.51–2.62 Å
   Se: 2 to 3 Cu at 2.39–2.48 Å, 1 to 2 Sn at 2.51–2.62 Å